# Lowest-energy products of mixtures of solids, 0 K (computed)

5 Al2Se3 + 9 Pr2Se3 ⟶ 2 Pr9Al5Se21   -1.37 ± 1.2 eV
BBr3 + HgBr2: no products of lower energy found
3 PbS2 + 4 Ac ⟶ 3 Pb + 2 Ac2S3   -22.10 ± 1.1 eV
P3N5 + EuN: no products of lower energy found
3 TlF3 + W ⟶ 3 TlF + WF6   -5.90 ± 0.3 eV
3 NiBr2 + 2 Ho ⟶ 3 Ni + 2 HoBr3   -9.90 ± 0.2 eV
PtI4 + 2 Zn ⟶ Pt + 2 ZnI2   -3.87 ± 0.14 eV
OsSe2 + As2Se3: no products of lower energy found

* * *

BeI2 + SiI4: no products of lower energy found
Ta2O5 + ThO2 ⟶ ThTa2O7   -16 ± 16 kJ/mol
BeSe + TiSe2: no products of lower energy found
PdF2 + AsF5: no products of lower energy found
Rb2S + Ca ⟶ 2 Rb + CaS   -124 ± 13 kJ/mol
PtI4 + HgI2: no products of lower energy found
3 YbF3 + Lu ⟶ LuF3 + 3 YbF2   -201 ± 20 kJ/mol
BeTe + Ce2Te3: no products of lower energy found
LaN + Y ⟶ La + YN   -100 ± 20 kJ/mol
3 HgBr2 + 2 Sm ⟶ 3 Hg + 2 SmBr3   -1169 ± 20 kJ/mol

* * *

Hg2Br2 + 2 Li → 2 Hg + 2 LiBr   -499 ± 11 kJ/mol
2 Cs2O + WO2 → 2 Cs + Cs2WO4   -316 ± 17 kJ/mol
2 CsCl + ReCl4 → Cs2ReCl6   -171 ± 6 kJ/mol
GaF3 + Pd: no products of lower energy found
CdSe + ZnSe: no products of lower energy found
TiSe2 + Ag: no products of lower energy found
2 YbBr3 + Cd → CdBr2 + 2 YbBr2   -98 ± 17 kJ/mol
CdS + Lu2S3 → CdLu2S4   -21 ± 15 kJ/mol